# Relaxed crystal structures (computed, machine-learned potential, ±0.03 eV per atom)

BaNiLu2O5
Space group Pnma (No. 62), 36 atoms in the conventional cell
Cell: a = 12.076 Å, b = 5.605 Å, c = 6.892 Å
Ba ×4 at 0.4035 0.7500 0.5783; neighbours 11 O at 2.65–3.18 Å
Lu ×4 at 0.7920 0.7500 0.3753; neighbours 7 O at 2.26–2.32 Å
Lu ×4 at 0.5741 0.7500 0.0989; neighbours 7 O at 2.24–2.31 Å
Ni ×4 at 0.1563 0.7500 0.8057; neighbours 5 O at 1.98–2.05 Å
O ×8 at 0.9357 0.4972 0.3305; neighbours 1 Ni at 2.01 Å, 3 Lu at 2.24–2.31 Å, 2 Ba at 2.95–3.18 Å
O ×8 at 0.7253 0.9993 0.1334; neighbours 1 Ni at 2.05 Å, 3 Lu at 2.28–2.32 Å, 2 Ba at 2.89–2.95 Å
O ×4 at 0.6043 0.7500 0.4221; neighbours 1 Ni at 1.98 Å, 2 Lu at 2.26–2.29 Å, 3 Ba at 2.65–2.80 Å
Volume 116.6 Å³ per formula unit, formation energy -28.41 eV per formula unit

---

Li2VF6
Space group Cmcm (No. 63), 36 atoms in the conventional cell
Cell: a = 5.458 Å, b = 15.995 Å, c = 5.420 Å
Li ×4 at 0.0000 0.1436 0.2500; neighbours 5 F at 1.88–1.98 Å
Li ×4 at 0.5000 0.3428 0.2500; neighbours 4 F at 1.88 Å
V ×4 at 0.5000 0.1248 0.7500; neighbours 6 F at 1.71–1.88 Å
F ×4 at 0.0000 0.4821 0.2500; neighbours 1 V at 1.71 Å
F ×16 at 0.7560 0.1312 0.5179; neighbours 2 Li at 1.88–1.98 Å, 1 V at 1.88 Å
F ×4 at 0.5000 0.2388 0.7500; neighbours 1 V at 1.82 Å, 1 Li at 1.88 Å
Volume 118.3 Å³ per formula unit, formation energy -27.00 eV per formula unit

---

MgCoV2O6
Space group C2/m (No. 12), 20 atoms in the conventional cell
Cell: a = 10.429 Å, b = 3.533 Å, c = 6.222 Å, β = 103.53 °
Mg ×2 at 0.5000 0.5000 0.5000; neighbours 6 O at 1.97–2.21 Å
V ×4 at 0.7721 0.5000 0.3095; neighbours 5 O at 1.66–1.97 Å
Co ×2 at 0.0000 0.5000 0.0000; neighbours 6 O at 1.95–2.30 Å
O ×4 at 0.6943 0.5000 0.5687; neighbours 3 V at 1.92–1.97 Å, 1 Mg at 1.97 Å
O ×4 at 0.5498 0.0000 0.7174; neighbours 1 V at 1.90 Å, 1 Co at 1.95 Å, 2 Mg at 2.21 Å
O ×4 at 0.8573 0.0000 0.9052; neighbours 1 V at 1.66 Å, 2 Co at 2.30 Å
Volume 111.4 Å³ per formula unit, formation energy -23.12 eV per formula unit